Crystal structures (computed, ±3 kJ/mol per atom)

### Er2SiO5
Space group C2/c (No. 15), 64 atoms in the conventional cell
Cell: a = 14.334 Å, b = 6.681 Å, c = 10.336 Å, β = 122.26 °
Er ×8; neighbours 7 O at 2.19–3.07 Å
Er ×8; neighbours 7 O at 2.19–2.60 Å
Si ×8; neighbours 4 O at 1.61–1.64 Å
O ×8; neighbours 1 Si at 1.61 Å, 2 Er at 2.26–2.30 Å
O ×8; neighbours 1 Si at 1.64 Å, 3 Er at 2.26–2.60 Å
O ×8; neighbours 1 Si at 1.63 Å, 3 Er at 2.28–3.07 Å
O ×8; neighbours 1 Si at 1.62 Å, 2 Er at 2.26 Å
O ×8; neighbours 4 Er at 2.19–2.35 Å
Volume 104.6 Å³ per formula unit, formation energy -2900 kJ/mol

### LaScO3
Space group Pm-3m (No. 221), 5 atoms in the conventional cell
Cell: a = 4.031 Å
La ×1; neighbours 12 O at 2.85 Å
Sc ×1; neighbours 6 O at 2.02 Å
O ×3; neighbours 2 Sc at 2.02 Å, 4 La at 2.85 Å
Volume 65.5 Å³ per formula unit, formation energy -1801 kJ/mol

### SeO3
Space group P-42_1c (No. 114), 32 atoms in the conventional cell
Cell: a = 9.505 Å, c = 5.156 Å
Se ×8; neighbours 4 O at 1.57–1.78 Å
O ×8; neighbours 1 Se at 1.58 Å
O ×8; neighbours 2 Se at 1.77 Å
O ×8; neighbours 1 Se at 1.57 Å
Volume 58.2 Å³ per formula unit, formation energy -179 kJ/mol

### AgBaCuAlO5
Space group Pm (No. 6), 9 atoms in the conventional cell
Cell: a = 3.430 Å, b = 3.793 Å, c = 9.143 Å, β = 94.10 °
Ba ×1; neighbours 7 O at 2.66–3.11 Å
Al ×1; neighbours 5 O at 1.88–1.92 Å
Cu ×1; neighbours 4 O at 1.87–2.08 Å
Ag ×1; neighbours 4 O at 1.96–1.97 Å
O ×1; neighbours 2 Al at 1.92 Å, 1 Ag at 1.97 Å
O ×1; neighbours 1 Al at 1.89 Å, 2 Ag at 1.96 Å, 1 Ba at 3.11 Å
O ×1; neighbours 2 Cu at 1.87 Å, 2 Ba at 2.66 Å
O ×1; neighbours 2 Al at 1.88 Å, 2 Cu at 2.08 Å
O ×1; neighbours 1 Ag at 1.97 Å, 4 Ba at 2.66–2.72 Å
Volume 118.7 Å³ per formula unit, formation energy -1445 kJ/mol